# Relaxed crystal structure (calculated, ±0.03 eV per atom)

MnTaNO2
Space group Cc (No. 9), 20 atoms in the conventional cell
Cell: a = 9.269 Å, b = 5.286 Å, c = 5.530 Å, β = 121.62 °
Ta ×4 at 0.7370 0.7559 0.4828; neighbours 2 N at 1.87–2.27 Å, 4 O at 1.96–2.11 Å
Mn ×4 at 0.9708 0.2643 0.6494; neighbours 2 N at 2.10–2.24 Å, 4 O at 2.15–2.45 Å
N ×4 at 0.5101 0.8587 0.2924; neighbours 2 Ta at 1.87–2.27 Å, 2 Mn at 2.10–2.24 Å
O ×4 at 0.8221 0.9443 0.2770; neighbours 2 Ta at 1.96–2.11 Å, 2 Mn at 2.15–2.45 Å
O ×4 at 0.7093 0.4269 0.2959; neighbours 2 Ta at 1.97–2.11 Å, 2 Mn at 2.17–2.34 Å
Volume 57.7 Å³ per formula unit, formation energy -9.95 eV per formula unit